Relaxed crystal structures (calculated, ±1.2 kcal/mol per atom)

Ca3GeCl2O4
Space group Pnma (No. 62), 40 atoms in the conventional cell
Cell: a = 11.578 Å, b = 10.322 Å, c = 5.700 Å
Ca ×8 at 0.1641 0.5803 0.3832; neighbours 4 O at 2.27–2.54 Å, 3 Cl at 2.79–3.16 Å
Ca ×4 at 0.5395 0.2500 0.4016; neighbours 4 O at 2.27–2.63 Å, 2 Cl at 2.77 Å
Ge ×4 at 0.2783 0.2500 0.3206; neighbours 4 O at 1.74–1.77 Å
Cl ×8 at 0.5711 0.4325 0.7523; neighbours 4 Ca at 2.77–3.16 Å
O ×8 at 0.1967 0.3822 0.2214; neighbours 1 Ge at 1.75 Å, 3 Ca at 2.27–2.54 Å
O ×4 at 0.6024 0.7500 0.8729; neighbours 1 Ge at 1.77 Å, 3 Ca at 2.27–2.35 Å
O ×4 at 0.8355 0.2500 0.8965; neighbours 1 Ge at 1.74 Å, 3 Ca at 2.37–2.63 Å
Volume 170.3 Å³ per formula unit, formation energy -664 kcal/mol

---

CaHCl
Space group P4/nmm (No. 129), 6 atoms in the conventional cell, origin choice 2
Cell: a = 3.798 Å, c = 6.802 Å
Ca ×2 at 0.7500 0.7500 0.8072; neighbours 4 H at 2.31 Å, 5 Cl at 2.89–3.11 Å
H ×2 at 0.2500 0.7500 0.0000; neighbours 4 Ca at 2.31 Å
Cl ×2 at 0.2500 0.2500 0.6501; neighbours 5 Ca at 2.89–3.11 Å
Volume 49.1 Å³ per formula unit, formation energy -121 kcal/mol

---

Ca2HCl2
Space group P-4m2 (No. 115), 5 atoms in the conventional cell
Cell: a = 3.794 Å, c = 6.938 Å
Ca ×2 at 0.0000 0.5000 0.7004; neighbours 2 H at 2.35 Å, 5 Cl at 2.88–3.11 Å
H ×1 at 0.0000 0.0000 0.5000; neighbours 4 Ca at 2.35 Å
Cl ×2 at 0.0000 0.5000 0.1481; neighbours 5 Ca at 2.88–3.11 Å
Volume 99.8 Å³ per formula unit, formation energy -200 kcal/mol
Same arrangement of atoms: Sr2HCl2